Relaxed crystal structures (computed, from a machine-learned potential, ±5 kJ/mol per atom)

Y3Te3N
Space group P2_1/c (No. 14), 28 atoms in the conventional cell
Cell: a = 8.035 Å, b = 11.826 Å, c = 8.596 Å, β = 108.78 °
Y ×4 at 0.1040 0.0237 0.3622
Y ×4 at 0.3396 0.4120 0.2960
Y ×4 at 0.2655 0.7116 0.1542
Te ×4 at 0.2747 0.9799 0.0865
Te ×4 at 0.0101 0.2653 0.1866
Te ×4 at 0.4548 0.3077 0.0181
N ×4 at 0.1737 0.5354 0.1241
Volume 193.3 Å³ per formula unit, formation energy -1180 kJ/mol

Mo2Ni3Si
Space group Amm2 (No. 38), 24 atoms in the conventional cell
Cell: a = 7.560 Å, b = 4.757 Å, c = 8.093 Å
Si ×4 at 0.5000 0.2465 0.4189
Ni ×2 at 0.5000 0.0000 0.1822
Ni ×4 at 0.0000 0.7534 0.5834
Ni ×2 at 0.0000 0.0000 0.8296
Ni ×4 at 0.7415 0.0000 0.9943
Mo ×4 at 0.1840 0.0000 0.3342
Mo ×4 at 0.3108 0.0000 0.6632
Volume 72.8 Å³ per formula unit, formation energy -148 kJ/mol